## Crystal structures (calculated, ±5 kJ/mol per atom)

### Li4Co3Ni2Ti3O16
Space group Cm (No. 8), 56 atoms in the conventional cell
Cell: a = 9.724 Å, b = 5.759 Å, c = 9.260 Å, β = 91.29 °
Li ×2 at 0.8271 0.5000 0.1060; neighbours 4 O at 1.90–1.96 Å
Li ×2 at 0.5101 0.5000 0.0045; neighbours 4 O at 1.69–1.99 Å
Li ×2 at 0.5259 0.5000 0.5067; neighbours 4 O at 1.74–1.96 Å
Li ×2 at 0.1550 0.5000 0.5960; neighbours 4 O at 1.89–1.93 Å
Ti ×4 at 0.9046 0.2521 0.7875; neighbours 6 O at 1.92–1.98 Å, 1 Co at 2.73 Å, 1 Ti at 2.86 Å
Ti ×2 at 0.3434 0.5000 0.2970; neighbours 6 O at 1.87–2.06 Å
Co ×2 at 0.6658 0.5000 0.7893; neighbours 6 O at 1.89–1.98 Å, 2 Ti at 2.73 Å
Co ×4 at 0.0924 0.2555 0.2827; neighbours 6 O at 1.88–1.97 Å
Ni ×2 at 0.8322 0.5000 0.5120; neighbours 6 O at 1.89–2.07 Å
Ni ×2 at 0.1638 0.5000 0.0219; neighbours 6 O at 1.88–1.99 Å
O ×4 at 0.9264 0.2444 0.3998; neighbours 1 Ti at 1.87 Å, 1 Li at 1.96 Å, 1 Co at 1.97 Å, 1 Ni at 2.03 Å
O ×2 at 0.9710 0.5000 0.6587; neighbours 1 Ni at 1.89 Å, 1 Li at 1.89 Å, 2 Ti at 1.98 Å
O ×2 at 0.8309 0.5000 0.9014; neighbours 1 Co at 1.89 Å, 1 Li at 1.90 Å, 2 Ti at 1.92 Å
O ×2 at 0.4930 0.5000 0.6910; neighbours 1 Li at 1.74 Å, 1 Co at 1.89 Å, 2 Ti at 1.92 Å
O ×2 at 0.5093 0.5000 0.1871; neighbours 1 Li at 1.69 Å, 2 Co at 1.89 Å, 1 Ti at 1.93 Å
O ×4 at 0.7460 0.2798 0.6615; neighbours 1 Co at 1.91 Å, 1 Ti at 1.92 Å, 1 Li at 1.93 Å, 1 Ni at 2.07 Å
O ×2 at 0.3278 0.5000 0.9034; neighbours 1 Ni at 1.96 Å, 2 Ti at 1.96 Å, 1 Li at 1.99 Å
O ×2 at 0.6734 0.5000 0.3904; neighbours 1 Li at 1.81 Å, 1 Ni at 1.89 Å, 2 Co at 1.93 Å
O ×4 at 0.2395 0.2840 0.1542; neighbours 1 Ni at 1.88 Å, 1 Co at 1.89 Å, 1 Li at 1.90 Å, 1 Ti at 2.06 Å
O ×2 at 0.1703 0.5000 0.3921; neighbours 2 Co at 1.88 Å, 1 Li at 1.90 Å, 1 Ti at 1.92 Å
O ×4 at 0.0783 0.2514 0.9007; neighbours 1 Li at 1.87 Å, 1 Ti at 1.97 Å, 1 Co at 1.98 Å, 1 Ni at 1.99 Å
O ×2 at 0.0225 0.5000 0.1614; neighbours 1 Ni at 1.91 Å, 2 Co at 1.92 Å, 1 Li at 1.96 Å
Volume 259.2 Å³ per formula unit, formation energy -5558 kJ/mol

### CeFe4Sb12
Space group Im-3 (No. 204), 34 atoms in the conventional cell
Cell: a = 9.071 Å
Ce ×2 at 0.5000 0.5000 0.5000; neighbours 12 Sb at 3.38 Å, 8 Fe at 3.93 Å
Fe ×8 at 0.7500 0.2500 0.7500; neighbours 6 Sb at 2.53 Å, 2 Ce at 3.93 Å
Sb ×24 at 0.1639 0.6612 0.5000; neighbours 2 Fe at 2.53 Å, 2 Sb at 2.92–2.97 Å, 1 Ce at 3.38 Å
Volume 373.2 Å³ per formula unit, formation energy -424 kJ/mol

### NaLiBeF4
Space group Pnma (No. 62), 28 atoms in the conventional cell
Cell: a = 10.685 Å, b = 6.106 Å, c = 4.579 Å
Na ×4 at 0.7739 0.2500 0.5310; neighbours 6 F at 2.21–2.37 Å
Li ×4 at 0.0000 0.0000 0.0000; neighbours 6 F at 1.99–2.12 Å
Be ×4 at 0.5787 0.2500 0.1004; neighbours 4 F at 1.52–1.56 Å
F ×8 at 0.6442 0.0463 0.2329; neighbours 1 Be at 1.55 Å, 1 Li at 1.99 Å, 2 Na at 2.21–2.31 Å
F ×4 at 0.9472 0.2500 0.2500; neighbours 1 Be at 1.56 Å, 2 Li at 1.99 Å, 1 Na at 2.25 Å
F ×4 at 0.5763 0.2500 0.7679; neighbours 1 Be at 1.52 Å, 2 Li at 2.12 Å, 1 Na at 2.37 Å
Volume 74.7 Å³ per formula unit, formation energy -2262 kJ/mol

### Tl2Ag3P3O12
Space group C2/c (No. 15), 80 atoms in the conventional cell
Cell: a = 12.715 Å, b = 12.965 Å, c = 6.680 Å, β = 114.39 °
Tl ×8 at 0.2701 0.6536 0.3384; neighbours 6 O at 2.13–2.32 Å
Ag ×4 at 0.0000 0.7155 0.7500; neighbours 6 O at 2.52–2.55 Å
Ag ×4 at 0.0000 0.5000 0.0000; neighbours 6 O at 2.45–2.65 Å
Ag ×4 at 0.0000 0.9898 0.2500; neighbours 4 O at 2.50–2.51 Å
P ×4 at 0.0000 0.7282 0.2500; neighbours 4 O at 1.53 Å
P ×8 at 0.7353 0.6018 0.6340; neighbours 4 O at 1.51–1.56 Å
O ×8 at 0.0869 0.6539 0.2174; neighbours 1 P at 1.55 Å, 1 Tl at 2.13 Å, 1 Ag at 2.45 Å
O ×8 at 0.8548 0.5715 0.6588; neighbours 1 P at 1.51 Å, 3 Ag at 2.45–2.65 Å
O ×8 at 0.0514 0.7969 0.4549; neighbours 1 P at 1.53 Å, 1 Tl at 2.21 Å, 1 Ag at 2.55 Å
O ×8 at 0.3304 0.6636 0.0796; neighbours 1 P at 1.55 Å, 1 Tl at 2.17 Å, 1 Ag at 2.52 Å
O ×8 at 0.3390 0.4957 0.3760; neighbours 1 P at 1.56 Å, 1 Tl at 2.20 Å, 2 Ag at 2.50–2.51 Å
O ×8 at 0.7383 0.6697 0.8271; neighbours 1 P at 1.55 Å, 2 Tl at 2.29–2.32 Å
Volume 250.7 Å³ per formula unit, formation energy -3186 kJ/mol

---

## Crystal structures (±0.05 eV/atom)

Zn2HAsO5
Space group Pnnm (No. 58), 36 atoms in the conventional cell
Cell: a = 8.255 Å, b = 8.493 Å, c = 6.049 Å
Zn ×4 at 0.0000 0.0000 0.2475; neighbours 6 O at 2.05–2.22 Å
Zn ×4 at 0.1362 0.6353 0.0000; neighbours 5 O at 2.01–2.07 Å
As ×4 at 0.2507 0.7545 0.5000; neighbours 4 O at 1.68 Å
H ×4 at 0.2156 0.9155 0.0000; neighbours 1 O at 0.97 Å
O ×4 at 0.0734 0.8531 0.5000; neighbours 1 As at 1.69 Å, 2 Zn at 2.06 Å
O ×4 at 0.1078 0.8716 0.0000; neighbours 1 H at 0.97 Å, 3 Zn at 2.02–2.05 Å
O ×4 at 0.3951 0.8936 0.5000; neighbours 1 As at 1.68 Å, 2 Zn at 2.01–2.07 Å
O ×8 at 0.2714 0.6365 0.2776; neighbours 1 As at 1.69 Å, 2 Zn at 2.02–2.22 Å
Volume 106.0 Å³ per formula unit, formation energy -1.654 eV/atom

---

Ga5Ge3N9
Space group P2_1/c (No. 14), 68 atoms in the conventional cell
Cell: a = 6.321 Å, b = 19.367 Å, c = 8.348 Å, β = 130.41 °
Ga ×4 at 0.8588 0.8475 0.4271; neighbours 5 N at 1.95–2.04 Å
Ga ×4 at 0.4021 0.8725 0.9079; neighbours 4 N at 1.83–2.13 Å
Ga ×4 at 0.5845 0.1315 0.5061; neighbours 4 N at 1.84–2.17 Å
Ga ×4 at 0.9723 0.6012 0.4877; neighbours 4 N at 1.81–2.09 Å
Ga ×4 at 0.9968 0.0005 0.6775; neighbours 4 N at 1.95–2.02 Å
Ge ×4 at 0.4354 0.9843 0.2196; neighbours 4 N at 1.86–1.91 Å
Ge ×4 at 0.3130 0.7388 0.6522; neighbours 5 N at 1.87–2.14 Å, 1 Ge at 2.79 Å
Ge ×4 at 0.8776 0.7600 0.1598; neighbours 5 N at 1.92–1.97 Å, 1 Ge at 2.79 Å
N ×4 at 0.9711 0.6944 0.5069; neighbours 1 Ga at 1.81 Å, 2 Ge at 1.87–1.93 Å
N ×4 at 0.5737 0.9197 0.7834; neighbours 1 Ge at 1.86 Å, 3 Ga at 1.96–2.17 Å
N ×4 at 0.7985 0.9516 0.3999; neighbours 1 Ge at 1.86 Å, 3 Ga at 2.01–2.04 Å
N ×4 at 0.5928 0.8045 0.4414; neighbours 2 Ga at 1.90–1.95 Å, 2 Ge at 1.97–2.03 Å
N ×4 at 0.3980 0.1874 0.8606; neighbours 2 Ga at 1.87–1.95 Å, 2 Ge at 1.93–2.14 Å
N ×4 at 0.1328 0.8107 0.7179; neighbours 2 Ga at 1.83–1.99 Å, 2 Ge at 1.92–2.09 Å
N ×4 at 0.8509 0.1936 0.5718; neighbours 2 Ga at 1.84–2.00 Å, 2 Ge at 1.94 Å
N ×4 at 0.2187 0.9471 0.9422; neighbours 1 Ge at 1.91 Å, 3 Ga at 1.98–2.05 Å
N ×4 at 0.7735 0.0552 0.7151; neighbours 1 Ge at 1.89 Å, 3 Ga at 1.95–2.09 Å
Volume 194.6 Å³ per formula unit, formation energy -0.128 eV/atom

---

Tl2CoH12Se2O14
Space group P2_1/c (No. 14), 62 atoms in the conventional cell
Cell: a = 6.275 Å, b = 12.495 Å, c = 9.307 Å, β = 105.64 °
Tl ×4 at 0.1480 0.1547 0.8626; neighbours 5 O at 2.75–3.11 Å
Co ×2 at 0.5000 0.5000 0.0000; neighbours 6 O at 2.05–2.12 Å
H ×4 at 0.1801 0.4132 0.7892; neighbours 1 O at 0.98 Å
H ×4 at 0.4009 0.3777 0.7529; neighbours 1 O at 0.98 Å
H ×4 at 0.5619 0.4035 0.2630; neighbours 1 O at 0.98 Å
H ×4 at 0.4925 0.3139 0.1415; neighbours 1 O at 0.98 Å
H ×4 at 0.1590 0.5549 0.0950; neighbours 1 O at 0.98 Å
H ×4 at 0.1711 0.6413 0.9766; neighbours 1 O at 0.98 Å
Se ×4 at 0.7636 0.3677 0.5895; neighbours 4 O at 1.63 Å
O ×4 at 0.9256 0.2660 0.5814; neighbours 1 Se at 1.64 Å, 2 Tl at 2.93–2.96 Å
O ×4 at 0.7191 0.4383 0.4365; neighbours 1 Se at 1.63 Å
O ×4 at 0.8933 0.4443 0.7295; neighbours 1 Se at 1.64 Å, 1 Tl at 2.75 Å
O ×4 at 0.5301 0.3237 0.6159; neighbours 1 Se at 1.64 Å, 1 Tl at 2.89 Å
O ×4 at 0.3340 0.3922 0.8343; neighbours 2 H at 0.98 Å, 1 Co at 2.10 Å
O ×4 at 0.4644 0.3884 0.1633; neighbours 2 H at 0.98 Å, 1 Co at 2.12 Å, 1 Tl at 3.11 Å
O ×4 at 0.2018 0.5659 0.0027; neighbours 2 H at 0.98 Å, 1 Co at 2.05 Å
Volume 351.3 Å³ per formula unit, formation energy -1.072 eV/atom

---

Na3PO4
Space group Pmn2_1 (No. 31), 16 atoms in the conventional cell
Cell: a = 6.791 Å, b = 5.856 Å, c = 5.408 Å
Na ×4 at 0.7559 0.8216 0.4932; neighbours 4 O at 2.21–2.28 Å
Na ×2 at 0.5000 0.3545 0.4907; neighbours 4 O at 2.25–2.37 Å
P ×2 at 0.5000 0.6816 0.0017; neighbours 4 O at 1.54 Å
O ×2 at 0.0000 0.5688 0.4120; neighbours 1 P at 1.54 Å, 3 Na at 2.27–2.32 Å
O ×2 at 0.5000 0.6880 0.2860; neighbours 1 P at 1.54 Å, 3 Na at 2.21–2.25 Å
O ×4 at 0.1867 0.1955 0.4059; neighbours 1 P at 1.55 Å, 3 Na at 2.27–2.37 Å
Volume 107.5 Å³ per formula unit, formation energy -2.477 eV/atom